Relaxed crystal structure (calculated, machine-learned potential, ±0.03 eV/atom)

Co2TeCl2O3
Space group P2_1/m (No. 11), 16 atoms in the conventional cell
Cell: a = 5.056 Å, b = 6.670 Å, c = 8.140 Å, β = 105.99 °
Co ×2 at 0.7531 0.2500 0.2865; neighbours 3 O at 1.99–2.30 Å, 3 Cl at 2.30–2.57 Å
Co ×2 at 0.5000 0.5000 0.5000; neighbours 4 O at 2.03–2.10 Å, 2 Cl at 2.48 Å
Te ×2 at 0.9016 0.7500 0.2494; neighbours 3 O at 1.87–1.93 Å
Cl ×2 at 0.6611 0.2500 0.9930; neighbours 1 Co at 2.30 Å
Cl ×2 at 0.2460 0.2500 0.2904; neighbours 4 Co at 2.48–2.57 Å
O ×4 at 0.2578 0.0403 0.6598; neighbours 1 Te at 1.87 Å, 2 Co at 1.99–2.03 Å
O ×2 at 0.2415 0.7500 0.4303; neighbours 1 Te at 1.93 Å, 3 Co at 2.10–2.30 Å
Volume 132.0 Å³ per formula unit, formation energy -1.190 eV/atom